## Reactions of solids, 0 K (calculated, machine-learned potential)

P2O5 + Ta2O5 = 2 TaPO5   -249 ± 20 kJ/mol
3 SrO + Ga2O3 = Sr3Ga2O6   -97 ± 18 kJ/mol
Cr2Se3 + NiSe = NiCr2Se4   8 ± 20 kJ/mol